Crystal structure (calculated, ±1.2 kcal/mol per atom)

### NaCrH22N6Cl4O2
Space group P2_12_12_1 (No. 19), 144 atoms in the conventional cell
Cell: a = 7.011 Å, b = 9.055 Å, c = 22.372 Å
Na ×4 at 0.5960 0.0899 0.8737; neighbours 2 O at 2.32–2.34 Å, 4 Cl at 2.76–2.88 Å
Cr ×4 at 0.5930 0.9071 0.1221; neighbours 6 N at 2.07 Å
H ×4 at 0.5088 0.6262 0.0988; neighbours 1 N at 1.02 Å
H ×4 at 0.5523 0.6519 0.3333; neighbours 1 N at 1.02 Å
H ×4 at 0.5459 0.8372 0.4387; neighbours 1 O at 0.97 Å
H ×4 at 0.5703 0.3663 0.2751; neighbours 1 N at 1.02 Å
H ×4 at 0.5823 0.4957 0.4785; neighbours 1 N at 1.02 Å
H ×4 at 0.5666 0.7135 0.0366; neighbours 1 N at 1.02 Å
H ×4 at 0.5858 0.0836 0.6786; neighbours 1 N at 1.02 Å
H ×4 at 0.6102 0.4552 0.7335; neighbours 1 O at 0.97 Å
H ×4 at 0.5856 0.0984 0.5644; neighbours 1 N at 1.02 Å
H ×4 at 0.6345 0.1056 0.2060; neighbours 1 N at 1.02 Å
H ×4 at 0.6407 0.2291 0.3182; neighbours 1 N at 1.02 Å
H ×4 at 0.6498 0.9227 0.5700; neighbours 1 N at 1.02 Å
H ×4 at 0.6452 0.2611 0.6752; neighbours 1 N at 1.02 Å
H ×4 at 0.6611 0.1920 0.1414; neighbours 1 N at 1.02 Å
H ×4 at 0.6929 0.5633 0.4204; neighbours 1 N at 1.02 Å
H ×4 at 0.7196 0.3886 0.4386; neighbours 1 N at 1.03 Å
H ×4 at 0.7007 0.7727 0.4800; neighbours 1 O at 0.97 Å
H ×4 at 0.7371 0.3966 0.3244; neighbours 1 N at 1.02 Å
H ×4 at 0.7324 0.6540 0.0815; neighbours 1 N at 1.02 Å
H ×4 at 0.7411 0.1513 0.7252; neighbours 1 N at 1.02 Å
H ×4 at 0.7443 0.0302 0.5187; neighbours 1 N at 1.02 Å
H ×4 at 0.7579 0.5091 0.6874; neighbours 1 O at 0.97 Å
N ×4 at 0.5841 0.1128 0.1633; neighbours 3 H at 1.02 Å, 1 Cr at 2.08 Å
N ×4 at 0.6003 0.7016 0.0808; neighbours 3 H at 1.02 Å, 1 Cr at 2.08 Å
N ×4 at 0.6133 0.3400 0.3175; neighbours 3 H at 1.02 Å, 1 Cr at 2.07 Å
N ×4 at 0.6218 0.4725 0.4357; neighbours 3 H at 1.02 Å, 1 Cr at 2.07 Å
N ×4 at 0.6966 0.1568 0.6818; neighbours 3 H at 1.02 Å, 1 Cr at 2.07 Å
N ×4 at 0.6984 0.0271 0.5620; neighbours 3 H at 1.02 Å, 1 Cr at 2.07 Å
Cl ×4 at 0.5842 0.9799 0.3051; neighbours 1 Na at 2.79 Å
Cl ×4 at 0.5931 0.3779 0.8255; neighbours 1 Na at 2.82 Å
Cl ×4 at 0.5943 0.8130 0.9372; neighbours 1 Na at 2.88 Å
Cl ×4 at 0.7307 0.6562 0.5629; neighbours 1 Na at 2.76 Å
O ×4 at 0.6248 0.4816 0.6916; neighbours 2 H at 0.97 Å, 1 Na at 2.34 Å
O ×4 at 0.6826 0.8216 0.4417; neighbours 2 H at 0.97 Å, 1 Na at 2.32 Å
Volume 355.1 Å³ per formula unit, formation energy −635 kcal/mol

Crystal structure (±0.7 kcal/mol per atom)

Li5CrCl8
Space group Cmmm (No. 65), 28 atoms in the conventional cell
Cell: a = 7.146 Å, b = 10.037 Å, c = 7.151 Å
Li ×8 at 0.7500 0.2500 0.7330
Li ×2 at 0.5000 0.0000 0.5000
Cr ×2 at 0.5000 0.0000 0.0000
Cl ×8 at 0.2679 0.0000 0.7679
Cl ×4 at 0.5000 0.2341 0.0000
Cl ×4 at 0.5000 0.2487 0.5000
Volume 256.4 Å³ per formula unit, formation energy -623 kcal/mol